Crystal structures (calculated, ±1.2 kcal/mol per atom)

ErTiGe
Space group P4/nmm (No. 129), 6 atoms in the conventional cell, origin choice 2
Cell: a = 4.013 Å, c = 7.551 Å
Er ×2 at 0.2500 0.2500 0.3443; neighbours 5 Ge at 2.93–3.08 Å, 4 Ti at 3.28 Å, 8 Er at 3.69–4.01 Å
Ti ×2 at 0.7500 0.2500 0.0000; neighbours 4 Ge at 2.75 Å, 4 Ti at 2.84 Å, 4 Er at 3.28 Å
Ge ×2 at 0.7500 0.7500 0.2484; neighbours 4 Ti at 2.75 Å, 5 Er at 2.93–3.08 Å
Volume 60.8 Å³ per formula unit, formation energy -54 kcal/mol
Same arrangement of atoms: DyScSb

---

Li3MnVP3O12
Space group P1 (No. 1), 80 atoms in the conventional cell
Cell: a = 8.410 Å, b = 8.845 Å, c = 14.178 Å, α = 105.43 °, β = 90.37 °, γ = 117.95 °
Li: neighbours 4 O at 1.87–2.24 Å
Mn: neighbours 6 O at 1.88–2.21 Å
V: neighbours 6 O at 1.90–2.09 Å
P: neighbours 4 O at 1.48–1.59 Å
O: neighbours 1 P at 1.48–1.59 Å, 0 to 2 Li at 1.87–2.24 Å, 0 to 1 Mn at 1.88–2.21 Å, 0 to 1 V at 1.90–2.09 Å
Volume 221.9 Å³ per formula unit, formation energy -1179 kcal/mol